Relaxed crystal structures (computed, ±0.05 eV per atom)

Ba4CaCu2V4F28
Space group C2 (No. 5), 78 atoms in the conventional cell
Cell: a = 13.783 Å, b = 5.311 Å, c = 14.757 Å, β = 92.26 °
Ba ×4 at 0.8144 0.9452 0.1282; neighbours 12 F at 2.57–3.51 Å
Ba ×4 at 0.8138 0.0731 0.6286; neighbours 12 F at 2.66–3.24 Å
Ca ×2 at 0.5000 0.0794 0.5000; neighbours 8 F at 2.28–2.51 Å
V ×4 at 0.8764 0.0224 0.3762; neighbours 6 F at 1.89–1.97 Å
V ×4 at 0.8787 0.9743 0.8717; neighbours 6 F at 1.74–1.92 Å
Cu ×4 at 0.9925 0.4986 0.2463; neighbours 4 F at 1.83–1.99 Å
F ×4 at 0.8686 0.2699 0.7973; neighbours 1 V at 1.92 Å, 2 Ba at 2.78–2.94 Å
F ×4 at 0.6224 0.7977 0.5405; neighbours 1 V at 1.91 Å, 1 Ca at 2.32 Å, 2 Ba at 2.93–3.24 Å
F ×4 at 0.6400 0.1922 0.0632; neighbours 1 V at 1.80 Å, 2 Ba at 2.87–3.21 Å
F ×4 at 0.5877 0.7006 0.7347; neighbours 1 Cu at 1.96 Å, 1 V at 1.97 Å, 1 Ba at 2.75 Å
F ×4 at 0.6602 0.3009 0.5235; neighbours 1 V at 1.97 Å, 1 Ca at 2.51 Å, 2 Ba at 2.71–2.84 Å
F ×4 at 0.9937 0.9304 0.5941; neighbours 1 V at 1.89 Å, 1 Ca at 2.33 Å, 1 Ba at 2.66 Å
F ×4 at 0.9518 0.4385 0.6369; neighbours 1 Cu at 1.89 Å, 1 Ca at 2.28 Å, 1 Ba at 2.72 Å
F ×4 at 0.5695 0.0673 0.8628; neighbours 1 Cu at 1.83 Å, 1 Ba at 2.57 Å
F ×4 at 0.5032 0.5580 0.0938; neighbours 1 V at 1.74 Å, 1 Ba at 2.74 Å
F ×4 at 0.8198 0.1520 0.9631; neighbours 1 V at 1.86 Å, 2 Ba at 2.68–2.73 Å
F ×4 at 0.7557 0.5903 0.6520; neighbours 1 V at 1.89 Å, 3 Ba at 2.71–3.51 Å
F ×4 at 0.7581 0.9159 0.8181; neighbours 1 V at 1.84 Å, 3 Ba at 2.82–3.10 Å
F ×4 at 0.6413 0.2343 0.7002; neighbours 1 V at 1.91 Å, 2 Ba at 2.78–2.81 Å
F ×4 at 0.5745 0.3027 0.2316; neighbours 1 V at 1.91 Å, 1 Cu at 1.99 Å, 1 Ba at 2.90 Å
Volume 539.7 Å³ per formula unit, formation energy −130.42 eV per formula unit

RbHSO4
Space group Pc (No. 7), 56 atoms in the conventional cell
Cell: a = 14.100 Å, b = 4.587 Å, c = 14.587 Å, β = 121.00 °
Rb ×2 at 0.2837 0.5804 0.8727; neighbours 10 O at 2.87–3.23 Å
Rb ×2 at 0.0343 0.1517 0.9504; neighbours 10 O at 2.90–3.46 Å
Rb ×2 at 0.7883 0.5928 0.6235; neighbours 10 O at 2.87–3.15 Å
Rb ×2 at 0.5345 0.0168 0.7008; neighbours 10 O at 2.89–3.34 Å
H ×2 at 0.2887 0.0302 0.6811; neighbours 1 O at 1.00 Å
H ×2 at 0.5318 0.5726 0.8959; neighbours 1 O at 1.00 Å
H ×2 at 0.0380 0.5988 0.1359; neighbours 1 O at 0.99 Å
H ×2 at 0.7778 0.9747 0.9262; neighbours 1 O at 1.00 Å
S ×2 at 0.2821 0.5413 0.1168; neighbours 4 O at 1.45–1.57 Å
S ×2 at 0.5378 0.0073 0.9583; neighbours 4 O at 1.45–1.58 Å
S ×2 at 0.0358 0.0199 0.7144; neighbours 4 O at 1.45–1.58 Å
S ×2 at 0.7866 0.5504 0.8682; neighbours 4 O at 1.45–1.57 Å
O ×2 at 0.3201 0.7722 0.2087; neighbours 1 H at 1.00 Å, 1 S at 1.57 Å, 2 Rb at 3.14–3.23 Å
O ×2 at 0.2433 0.2960 0.1528; neighbours 1 S at 1.46 Å, 2 Rb at 2.98–3.01 Å
O ×2 at 0.1940 0.6708 0.0194; neighbours 1 S at 1.45 Å, 3 Rb at 2.94–3.07 Å
O ×2 at 0.3794 0.4715 0.1117; neighbours 1 S at 1.45 Å, 3 Rb at 2.93–3.06 Å
O ×2 at 0.9363 0.1063 0.7132; neighbours 1 S at 1.45 Å, 3 Rb at 2.87–3.00 Å
O ×2 at 0.0330 0.7188 0.6835; neighbours 1 S at 1.45 Å, 3 Rb at 3.15–3.46 Å
O ×2 at 0.1358 0.0939 0.8137; neighbours 1 S at 1.45 Å, 3 Rb at 2.87–3.01 Å
O ×2 at 0.0383 0.1910 0.6221; neighbours 1 H at 0.99 Å, 1 S at 1.58 Å, 1 Rb at 2.93 Å
O ×2 at 0.4942 0.7646 0.8692; neighbours 1 H at 1.00 Å, 1 S at 1.58 Å, 2 Rb at 3.02–3.11 Å
O ×2 at 0.5772 0.2403 0.9178; neighbours 1 S at 1.46 Å, 2 Rb at 3.04–3.08 Å
O ×2 at 0.6258 0.8802 0.0562; neighbours 1 S at 1.45 Å, 3 Rb at 2.93–3.12 Å
O ×2 at 0.4426 0.0928 0.9647; neighbours 1 S at 1.45 Å, 3 Rb at 2.95–3.04 Å
O ×2 at 0.8761 0.6782 0.8606; neighbours 1 S at 1.45 Å, 3 Rb at 2.90–3.08 Å
O ×2 at 0.8225 0.2956 0.9382; neighbours 1 S at 1.46 Å, 2 Rb at 2.97–3.02 Å
O ×2 at 0.6884 0.4969 0.7650; neighbours 1 S at 1.45 Å, 3 Rb at 2.89–3.07 Å
O ×2 at 0.7523 0.7727 0.9277; neighbours 1 H at 1.00 Å, 1 S at 1.57 Å, 2 Rb at 3.12–3.34 Å
Volume 101.1 Å³ per formula unit, formation energy −12.35 eV per formula unit